# Crystal structure (calculated, machine-learned potential, ±0.03 eV per atom)

CaCoNdO4
Space group I4mm (No. 107), 14 atoms in the conventional cell
Cell: a = 3.709 Å, c = 11.814 Å
Ca ×2 at 0.5000 0.5000 0.1396
Nd ×2 at 0.0000 0.0000 0.3602
Co ×2 at 0.0000 0.0000 0.0066
O ×2 at 0.5000 0.5000 0.3347
O ×2 at 0.0000 0.0000 0.1679
O ×4 at 0.0000 0.5000 0.4955
Volume 81.2 Å³ per formula unit, formation energy -19.28 eV per formula unit